Crystal structures of Sr2MnMoO6 (calculated, machine-learned potential, ±7 meV/atom)

A) P-1, 126.0 Å³ per formula unit, energy above the lowest 3 meV/atom; a = 5.584 Å, b = 5.585 Å, c = 5.648 Å, α = 60.4 °, β = 60.4 °, γ = 90.0 °
   Sr (0.250, 0.750, 0.500): 12 O at 2.56–3.12 Å
   Mn (0.000, 0.000, 0.000): 6 O at 2.12 Å
   Mo (0.500, 0.500, 0.000): 6 O at 1.91 Å
   O (0.265, 0.261, 0.474): 1 Mo at 1.92 Å, 1 Mn at 2.12 Å, 4 Sr at 2.78–2.81 Å
   O (0.313, 0.214, 0.000): 1 Mo at 1.91 Å, 1 Mn at 2.12 Å, 4 Sr at 2.57–3.11 Å
   O (0.212, 0.685, 0.003): 1 Mo at 1.91 Å, 1 Mn at 2.12 Å, 4 Sr at 2.56–3.12 Å

B) P2_1/c, 126.3 Å³ per formula unit, energy above the lowest 0 meV/atom; a = 5.633 Å, b = 5.639 Å, c = 9.740 Å, β = 125.2 °
   Sr (0.254, 0.526, 0.249): 12 O at 2.51–3.27 Å
   Mn (0.000, 0.500, 0.500): 6 O at 2.13 Å
   Mo (0.500, 0.500, 0.000): 6 O at 1.91 Å
   O (0.264, 0.206, 0.531): 1 Mo at 1.91 Å, 1 Mn at 2.13 Å, 4 Sr at 2.53–3.26 Å
   O (0.203, 0.989, 0.264): 1 Mo at 1.91 Å, 1 Mn at 2.13 Å, 4 Sr at 2.51–3.14 Å
   O (0.671, 0.268, 0.468): 1 Mo at 1.92 Å, 1 Mn at 2.14 Å, 4 Sr at 2.53–3.27 Å

C) P4_2/n, 126.1 Å³ per formula unit, energy above the lowest 3 meV/atom; a = 7.915 Å, c = 8.053 Å; origin choice 2
   Sr (0.250, 0.250, 0.750): 12 O at 2.65–3.16 Å
   Sr (0.750, 0.250, 0.759): 12 O at 2.56–3.21 Å
   Sr (0.750, 0.750, 0.750): 12 O at 2.50–3.03 Å
   Mn (0.500, 0.000, 0.000): 6 O at 2.12 Å
   Mo (0.500, 0.500, 0.000): 6 O at 1.91 Å
   O (0.736, 0.545, 0.986): 1 Mo at 1.91 Å, 1 Mn at 2.12 Å, 4 Sr at 2.50–3.21 Å
   O (0.985, 0.513, 0.263): 1 Mo at 1.91 Å, 1 Mn at 2.12 Å, 4 Sr at 2.65–2.95 Å
   O (0.454, 0.736, 0.987): 1 Mo at 1.91 Å, 1 Mn at 2.12 Å, 4 Sr at 2.56–3.16 Å

* * *

Crystal structures of Sr2MnNbO6 (±1.5 kcal/mol)

1) I4/m, 122.9 Å³ per formula unit, relative energy 0.0 kcal/mol
   Sr: 12 O at 2.63–3.05 Å
   Mn: 6 O at 1.92–2.19 Å
   Nb: 6 O at 1.96–1.98 Å
   O: 1 Mn at 1.92–2.19 Å, 1 Nb at 1.96–1.98 Å, 4 Sr at 2.63–3.05 Å

2) P-1, 123.3 Å³ per formula unit, relative energy 0.3 kcal/mol
   Sr: 12 O at 2.53–3.11 Å
   Mn: 6 O at 1.93–2.16 Å
   Nb: 6 O at 1.90–2.04 Å
   O: 1 Mn at 1.93–2.16 Å, 1 Nb at 1.90–2.04 Å, 4 Sr at 2.53–3.11 Å

3) C2/m, 123.2 Å³ per formula unit, relative energy 0.7 kcal/mol
   Sr: 12 O at 2.58–3.05 Å
   Mn: 6 O at 1.91–2.18 Å
   Nb: 6 O at 1.95–1.98 Å
   O: 1 Mn at 1.91–2.18 Å, 1 Nb at 1.95–1.98 Å, 4 Sr at 2.58–3.05 Å

4) I4/mmm, 123.6 Å³ per formula unit, relative energy 2.0 kcal/mol
   Sr: 12 O at 2.74–2.83 Å
   Mn: 6 O at 1.91–2.16 Å
   Nb: 6 O at 1.95–1.97 Å
   O: 1 Mn at 1.91–2.16 Å, 1 Nb at 1.95–1.97 Å, 4 Sr at 2.74–2.83 Å

5) P2_1/m, 123.3 Å³ per formula unit, relative energy 0.6 kcal/mol
   Sr: 12 O at 2.55–3.13 Å
   Mn: 6 O at 1.91–2.19 Å
   Nb: 6 O at 1.90–2.06 Å
   O: 1 Mn at 1.91–2.19 Å, 1 Nb at 1.90–2.06 Å, 4 Sr at 2.55–3.13 Å

* * *

Crystal structures of Sr2MnSbO6 (±7 meV/atom)

A) I4/m, 122.6 Å³ per formula unit, relative energy 0 meV/atom; a = 5.425 Å, c = 8.328 Å
   Sr (0.500, 0.000, 0.250): 12 O at 2.61–3.08 Å
   Mn (0.000, 0.000, 0.500): 6 O at 1.92–2.21 Å
   Sb (0.000, 0.000, 0.000): 6 O at 1.95–1.98 Å
   O (0.000, 0.000, 0.234): 1 Sb at 1.95 Å, 1 Mn at 2.21 Å, 4 Sr at 2.72 Å
   O (0.300, 0.208, 0.000): 1 Mn at 1.92 Å, 1 Sb at 1.98 Å, 4 Sr at 2.61–3.08 Å

B) I4/mmm, 123.0 Å³ per formula unit, relative energy 16 meV/atom; a = 5.485 Å, c = 8.176 Å
   Sr (0.000, 0.500, 0.250): 12 O at 2.74–2.82 Å
   Mn (0.000, 0.000, 0.000): 6 O at 1.91–2.15 Å
   Sb (0.500, 0.500, 0.000): 6 O at 1.93–1.97 Å
   O (0.500, 0.500, 0.763): 1 Sb at 1.93 Å, 1 Mn at 2.15 Å, 4 Sr at 2.74 Å
   O (0.754, 0.754, 0.000): 1 Mn at 1.91 Å, 1 Sb at 1.97 Å, 4 Sr at 2.82 Å

* * *

Crystal structures of Sr2MnTiO6 (±1.5 kcal/mol)

A) Pm-3m, 113.0 Å³ per formula unit, energy above the lowest 3.7 kcal/mol; a = 7.675 Å
   Sr (0.247, 0.247, 0.247): 12 O at 2.68–2.74 Å
   Ti (0.000, 0.500, 0.500): 6 O at 1.91–1.95 Å
   Ti (0.500, 0.500, 0.500): 6 O at 1.93 Å
   Mn (0.000, 0.000, 0.000): 6 O at 1.91 Å
   Mn (0.000, 0.000, 0.500): 6 O at 1.89–1.92 Å
   O (0.249, 0.000, 0.000): 2 Mn at 1.91 Å, 4 Sr at 2.68 Å
   O (0.246, 0.000, 0.500): 1 Mn at 1.89 Å, 1 Ti at 1.95 Å, 4 Sr at 2.71 Å
   O (0.249, 0.500, 0.500): 2 Ti at 1.91 Å, 4 Sr at 2.74 Å

B) P4/mmm, 113.2 Å³ per formula unit, energy above the lowest 5.0 kcal/mol; a = 3.845 Å, c = 7.657 Å
   Sr (0.000, 0.000, 0.255): 12 O at 2.68–2.74 Å
   Ti (0.500, 0.500, 0.000): 6 O at 1.92–1.95 Å
   Mn (0.500, 0.500, 0.500): 6 O at 1.88–1.92 Å
   O (0.500, 0.500, 0.255): 1 Mn at 1.88 Å, 1 Ti at 1.95 Å, 4 Sr at 2.72 Å
   O (0.500, 0.000, 0.000): 2 Ti at 1.92 Å, 4 Sr at 2.74 Å
   O (0.500, 0.000, 0.500): 2 Mn at 1.92 Å, 4 Sr at 2.68 Å

C) P4/mmm, 112.8 Å³ per formula unit, energy above the lowest 2.6 kcal/mol; a = 5.413 Å, c = 3.851 Å
   Sr (0.000, 0.500, 0.500): 12 O at 2.71 Å
   Ti (0.500, 0.500, 0.000): 6 O at 1.93 Å
   Mn (0.000, 0.000, 0.000): 6 O at 1.89–1.93 Å
   O (0.000, 0.000, 0.500): 2 Mn at 1.93 Å, 4 Sr at 2.71 Å
   O (0.500, 0.500, 0.500): 2 Ti at 1.93 Å, 4 Sr at 2.71 Å
   O (0.247, 0.753, 0.000): 1 Mn at 1.89 Å, 1 Ti at 1.94 Å, 4 Sr at 2.72 Å

D) Fm-3m, 112.5 Å³ per formula unit, energy above the lowest 0.0 kcal/mol; a = 7.664 Å
   Sr (0.750, 0.750, 0.750): 12 O at 2.71 Å
   Ti (0.000, 0.500, 0.500): 6 O at 1.94 Å
   Mn (0.000, 0.000, 0.500): 6 O at 1.89 Å
   O (0.000, 0.000, 0.747): 1 Mn at 1.89 Å, 1 Ti at 1.94 Å, 4 Sr at 2.71 Å

* * *

Crystal structures of Sr2MnWO6

1) P2_1/c, 127.4 Å³ per formula unit, energy above the lowest 0.0 kcal/mol; a = 5.646 Å, b = 5.659 Å, c = 9.767 Å, β = 125.2 °
   Sr (0.246, 0.027, 0.751): 12 O at 2.51–3.29 Å
   Mn (0.500, 0.000, 0.500): 6 O at 2.14 Å
   W (0.000, 0.000, 0.000): 6 O at 1.92 Å
   O (0.169, 0.269, 0.967): 1 W at 1.92 Å, 1 Mn at 2.15 Å, 4 Sr at 2.53–3.29 Å
   O (0.764, 0.205, 0.031): 1 W at 1.92 Å, 1 Mn at 2.14 Å, 4 Sr at 2.53–3.28 Å
   O (0.298, 0.012, 0.236): 1 W at 1.92 Å, 1 Mn at 2.14 Å, 4 Sr at 2.51–3.16 Å

2) Fm-3m, 128.2 Å³ per formula unit, energy above the lowest 5.8 kcal/mol; a = 8.005 Å
   Sr (0.750, 0.250, 0.750): 12 O at 2.83 Å
   Mn (0.500, 0.500, 0.000): 6 O at 2.10 Å
   W (0.000, 0.000, 0.500): 6 O at 1.91 Å
   O (0.762, 0.000, 0.500): 1 W at 1.91 Å, 1 Mn at 2.10 Å, 4 Sr at 2.83 Å

* * *

Crystal structures of Sr2NdBiO6 (±6 kJ/mol)

A) P2_1/c, 151.8 Å³ per formula unit, energy above the lowest 0.0 kJ/mol
   Sr: 8 O at 2.50–3.02 Å
   Nd: 6 O at 2.31–2.32 Å
   Bi: 6 O at 2.09 Å
   O: 1 Bi at 2.09 Å, 1 Nd at 2.31 Å, 3 Sr at 2.53–3.01 Å
   O: 1 Bi at 2.10 Å, 1 Nd at 2.32 Å, 3 Sr at 2.52–3.02 Å
   O: 1 Bi at 2.09 Å, 1 Nd at 2.32 Å, 2 Sr at 2.50–2.60 Å
B) Fm-3m, 158.8 Å³ per formula unit, energy above the lowest 122.5 kJ/mol
   Sr: 12 O at 3.04 Å
   Nd: 6 O at 2.25 Å
   Bi: 6 O at 2.05 Å
   O: 1 Bi at 2.05 Å, 1 Nd at 2.25 Å, 4 Sr at 3.04 Å
C) Pn-3, 154.4 Å³ per formula unit, energy above the lowest 39.7 kJ/mol
   Sr: 12 O at 3.00 Å
   Sr: 8 O at 2.51–3.11 Å
   Nd: 6 O at 2.29 Å
   Bi: 6 O at 2.08 Å
   O: 1 Bi at 2.08 Å, 1 Nd at 2.29 Å, 3 Sr at 2.51–3.11 Å